Crystal structures (calculated, ±5 kJ/mol per atom)

LiFeSi2O6
Space group C2/c (No. 15), 40 atoms in the conventional cell
Cell: a = 9.613 Å, b = 8.643 Å, c = 5.279 Å, β = 110.19 °
Li ×4 at 0.5000 0.2455 0.7500; neighbours 4 O at 2.02–2.14 Å
Fe ×4 at 0.5000 0.6013 0.7500; neighbours 6 O at 1.91–2.13 Å
Si ×8 at 0.2972 0.9103 0.7662; neighbours 4 O at 1.60–1.63 Å
O ×8 at 0.1161 0.0850 0.1494; neighbours 1 Si at 1.63 Å, 1 Li at 2.02 Å, 2 Fe at 2.02–2.13 Å
O ×8 at 0.6433 0.0026 0.4487; neighbours 2 Si at 1.62 Å
O ×8 at 0.6327 0.2591 0.1689; neighbours 1 Si at 1.60 Å, 1 Fe at 1.91 Å, 1 Li at 2.14 Å
Volume 102.9 Å³ per formula unit, formation energy -2630 kJ/mol

SrH4S3O12
Space group P-1 (No. 2), 40 atoms in the conventional cell
Cell: a = 5.978 Å, b = 8.422 Å, c = 10.140 Å, α = 82.11 °, β = 83.16 °, γ = 70.62 °
Sr ×2 at 0.0014 0.7609 0.4426; neighbours 9 O at 2.47–2.82 Å
H ×2 at 0.9930 0.5213 0.1298; neighbours 1 O at 1.00 Å
H ×2 at 0.2481 0.0878 0.1308; neighbours 1 O at 0.99 Å
H ×2 at 0.5621 0.2814 0.3393; neighbours 1 O at 1.01 Å
H ×2 at 0.4985 0.6532 0.0817; neighbours 1 O at 1.00 Å
S ×2 at 0.3821 0.0418 0.3230; neighbours 4 O at 1.43–1.54 Å
S ×2 at 0.1255 0.7220 0.0636; neighbours 4 O at 1.42–1.55 Å
S ×2 at 0.3381 0.4915 0.6784; neighbours 4 O at 1.43–1.56 Å
O ×2 at 0.0121 0.2078 0.0481; neighbours 1 S at 1.42 Å
O ×2 at 0.1518 0.5324 0.0971; neighbours 1 H at 1.00 Å, 1 S at 1.55 Å
O ×2 at 0.3937 0.0188 0.1738; neighbours 1 H at 0.99 Å, 1 S at 1.54 Å
O ×2 at 0.0489 0.8045 0.1829; neighbours 1 S at 1.43 Å, 1 Sr at 2.60 Å
O ×2 at 0.1590 0.4711 0.6028; neighbours 1 S at 1.45 Å, 2 Sr at 2.56–2.69 Å
O ×2 at 0.3389 0.2206 0.3374; neighbours 1 S at 1.47 Å, 1 Sr at 2.82 Å
O ×2 at 0.3908 0.0677 0.6367; neighbours 1 S at 1.43 Å, 1 Sr at 2.47 Å
O ×2 at 0.2869 0.4550 0.8217; neighbours 1 S at 1.46 Å
O ×2 at 0.3810 0.7111 0.0143; neighbours 1 H at 1.00 Å, 1 S at 1.53 Å
O ×2 at 0.1806 0.9957 0.3930; neighbours 1 S at 1.46 Å, 2 Sr at 2.51–2.68 Å
O ×2 at 0.2951 0.6854 0.6485; neighbours 1 H at 1.01 Å, 1 S at 1.56 Å, 1 Sr at 2.76 Å
O ×2 at 0.4197 0.5963 0.3637; neighbours 1 S at 1.43 Å, 1 Sr at 2.52 Å
Volume 237.8 Å³ per formula unit, formation energy -3226 kJ/mol

Rb2CuH4Cl4O2
Space group P4_2/mnm (No. 136), 26 atoms in the conventional cell
Cell: a = 7.508 Å, c = 7.973 Å
Rb ×4 at 0.0000 0.5000 0.7500; neighbours 8 Cl at 3.33 Å, 4 O at 3.75 Å
Cu ×2 at 0.0000 0.0000 0.5000; neighbours 2 O at 1.96 Å, 2 Cl at 2.26 Å
H ×8 at 0.4257 0.4257 0.6822; neighbours 1 O at 0.98 Å
Cl ×4 at 0.2217 0.7783 0.0000; neighbours 4 Rb at 3.33 Å
Cl ×4 at 0.2867 0.2867 0.0000; neighbours 1 Cu at 2.26 Å, 4 Rb at 3.34 Å
O ×4 at 0.5000 0.5000 0.2456; neighbours 2 H at 0.98 Å, 1 Cu at 1.96 Å, 4 Rb at 3.75 Å
Volume 224.7 Å³ per formula unit, formation energy -1770 kJ/mol

LiFeH2PO5
Space group P2_1/c (No. 14), 40 atoms in the conventional cell
Cell: a = 9.430 Å, b = 8.291 Å, c = 5.157 Å, β = 96.15 °
Li ×4 at 0.8544 0.5132 0.0344; neighbours 4 O at 1.95–2.00 Å
Fe ×4 at 0.5518 0.8225 0.4115; neighbours 5 O at 2.01–2.10 Å
P ×4 at 0.6931 0.4726 0.4611; neighbours 4 O at 1.52–1.57 Å
H ×4 at 0.9309 0.2485 0.3730; neighbours 1 O at 0.98 Å
H ×4 at 0.9481 0.1082 0.1838; neighbours 1 O at 0.98 Å
O ×4 at 0.6374 0.6111 0.2700; neighbours 1 P at 1.57 Å, 2 Fe at 2.01–2.09 Å
O ×4 at 0.5877 0.1700 0.9138; neighbours 1 P at 1.55 Å, 2 Fe at 2.02–2.10 Å
O ×4 at 0.6982 0.9676 0.2431; neighbours 1 P at 1.53 Å, 1 Li at 1.99 Å, 1 Fe at 2.09 Å
O ×4 at 0.8393 0.4258 0.3881; neighbours 1 P at 1.52 Å, 1 Li at 1.98 Å
O ×4 at 0.9769 0.1432 0.3629; neighbours 2 H at 0.98 Å, 2 Li at 1.95–2.00 Å
Volume 100.2 Å³ per formula unit, formation energy -1877 kJ/mol

MgCd
Space group P-6m2 (No. 187), 6 atoms in the conventional cell
Cell: a = 3.158 Å, c = 14.970 Å
Mg ×2 at 0.0000 0.0000 0.6740; neighbours 3 Cd at 3.03 Å, 9 Mg at 3.16–3.18 Å
Mg ×1 at 0.3333 0.6667 0.5000; neighbours 12 Mg at 3.16–3.18 Å
Cd ×1 at 0.0000 0.0000 0.0000; neighbours 12 Cd at 3.06–3.16 Å
Cd ×2 at 0.3333 0.6667 0.8358; neighbours 3 Mg at 3.03 Å, 9 Cd at 3.06–3.16 Å
Volume 43.1 Å³ per formula unit, formation energy -2 kJ/mol

CoMn2N2
Space group C2/m (No. 12), 20 atoms in the conventional cell
Cell: a = 5.391 Å, b = 8.769 Å, c = 5.405 Å, β = 93.94 °
Mn ×4 at 0.5000 0.7258 0.0000; neighbours 4 N at 1.97 Å, 4 Mn at 2.73–2.77 Å
Mn ×4 at 0.5000 0.2043 0.5000; neighbours 4 N at 1.99–2.03 Å, 4 Mn at 2.77–2.81 Å
Co ×4 at 0.3174 0.0000 0.8405; neighbours 2 N at 1.81 Å, 1 Co at 2.53 Å
N ×8 at 0.7545 0.8054 0.2500; neighbours 1 Co at 1.81 Å, 4 Mn at 1.97–2.03 Å
Volume 63.7 Å³ per formula unit, formation energy -23 kJ/mol

USO
Space group P4/nmm (No. 129), 6 atoms in the conventional cell, origin choice 2
Cell: a = 3.820 Å, c = 6.666 Å
U ×2 at 0.7500 0.7500 0.7991; neighbours 4 O at 2.33 Å, 5 S at 2.90 Å
S ×2 at 0.2500 0.2500 0.6358; neighbours 5 U at 2.90 Å
O ×2 at 0.7500 0.2500 0.0000; neighbours 4 U at 2.33 Å
Volume 48.6 Å³ per formula unit, formation energy -840 kJ/mol

Sr2Ir3As3
Space group Amm2 (No. 38), 16 atoms in the conventional cell
Cell: a = 3.969 Å, b = 3.023 Å, c = 26.151 Å
Sr ×2 at 0.0000 0.0000 0.9044; neighbours 4 Sr at 3.02–3.97 Å, 5 As at 3.08–3.15 Å, 6 Ir at 3.38–3.56 Å
Sr ×2 at 0.0000 0.0000 0.6560; neighbours 4 Sr at 3.02–3.97 Å, 6 As at 3.12–3.75 Å, 6 Ir at 3.21–3.61 Å
As ×2 at 0.5000 0.5000 0.7275; neighbours 2 Ir at 2.43 Å, 1 As at 2.82 Å, 4 Sr at 3.12 Å
As ×2 at 0.5000 0.5000 0.8354; neighbours 2 Ir at 2.44 Å, 1 As at 2.82 Å, 4 Sr at 3.08 Å
As ×2 at 0.0000 0.0000 0.0248; neighbours 6 Ir at 2.43–2.64 Å, 3 Sr at 3.15–3.75 Å
Ir ×2 at 0.5000 0.5000 0.5787; neighbours 2 As at 2.43 Å, 4 Ir at 2.73–3.02 Å, 4 Sr at 3.21 Å
Ir ×2 at 0.5000 0.5000 0.9917; neighbours 4 As at 2.64 Å, 4 Ir at 2.73–3.02 Å, 4 Sr at 3.38 Å
Ir ×2 at 0.0000 0.5000 0.7812; neighbours 4 As at 2.43 Å, 2 Ir at 3.02 Å, 4 Sr at 3.56–3.61 Å
Volume 156.9 Å³ per formula unit, formation energy -110 kJ/mol